## Crystal structure (computed, from a machine-learned potential, ±0.7 kcal/mol per atom)

BiTe
Space group P-3m1 (No. 164), 12 atoms in the conventional cell
Cell: a = 4.416 Å, c = 23.944 Å
Bi ×2; neighbours 6 Te at 3.08–3.23 Å
Bi ×2; neighbours 6 Te at 3.07–3.25 Å
Bi ×2; neighbours 3 Bi at 3.05 Å, 3 Te at 3.52 Å
Te ×2; neighbours 3 Bi at 3.07 Å
Te ×2; neighbours 6 Bi at 3.08–3.52 Å
Te ×2; neighbours 6 Bi at 3.23–3.25 Å
Volume 67.4 Å³ per formula unit, formation energy -7 kcal/mol